# Polymorphs of FePO4F (calculated, ±5 kJ/mol)

A) P1, 114.3 Å³ per formula unit, energy above the lowest 426.5 kJ/mol
   Fe: 3 O at 1.77–1.92 Å, 1 F at 1.91 Å
   P: 2 O at 1.53–1.62 Å, 0 to 1 F at 1.62 Å
   O: 0 to 1 O at 1.21–1.48 Å, 0 to 1 P at 1.53–1.62 Å, 0 to 2 Fe at 1.77–1.92 Å
   F: 0 to 2 Fe at 1.91 Å, 0 to 1 P at 1.62 Å

B) P-1, 96.7 Å³ per formula unit, energy above the lowest 17.7 kJ/mol
   Fe: 4 O at 1.79–1.99 Å, 2 F at 1.86–1.99 Å
   P: 4 O at 1.49–1.60 Å
   O: 1 P at 1.49–1.60 Å, 1 Fe at 1.79–1.99 Å
   F: 2 Fe at 1.86–1.99 Å

C) P-1, 79.1 Å³ per formula unit, energy above the lowest 0.0 kJ/mol
   Fe: 4 O at 1.84–1.87 Å, 2 F at 1.95 Å
   P: 4 O at 1.52–1.55 Å
   O: 1 P at 1.52–1.55 Å, 1 Fe at 1.84–1.87 Å
   F: 2 Fe at 1.95 Å


# Polymorphs of Li5Fe7O3F13 (±18 kJ/mol)

a) P1, 314.4 Å³ per formula unit, relative energy 0.0 kJ/mol; a = 6.058 Å, b = 6.059 Å, c = 10.465 Å, α = 106.7 °, β = 90.0 °, γ = 119.8 °
   Li: 0 to 1 O at 1.96–1.97 Å, 3 to 6 F at 1.90–2.20 Å
   Fe: 1 to 2 O at 1.87–2.06 Å, 2 to 5 F at 2.03–2.19 Å
   O: 3 to 4 Fe at 1.87–2.06 Å, 0 to 1 Li at 1.96–1.97 Å
   F: 1 to 2 Li at 1.90–2.20 Å, 2 to 3 Fe at 2.03–2.19 Å

b) Cm, 314.4 Å³ per formula unit, relative energy 18.1 kJ/mol; a = 10.372 Å, b = 6.068 Å, c = 10.598 Å, β = 109.5 °
   Li: 2 to 6 F at 1.86–2.17 Å, 0 to 2 O at 1.97–2.15 Å
   Fe: 0 to 2 O at 1.93–1.97 Å, 4 to 6 F at 2.02–2.24 Å
   O: 3 Fe at 1.93–1.97 Å, 1 Li at 1.97–2.15 Å
   F: 1 to 2 Li at 1.86–2.17 Å, 2 to 3 Fe at 2.02–2.24 Å

c) Cm, 312.6 Å³ per formula unit, relative energy 9.4 kJ/mol; a = 10.454 Å, b = 6.048 Å, c = 10.504 Å, β = 109.7 °
   Li: 3 to 6 F at 1.91–2.08 Å, 0 to 1 O at 1.94–1.97 Å
   Fe: 0 to 2 O at 1.92–1.96 Å, 4 to 6 F at 2.05–2.25 Å
   O: 3 Fe at 1.92–1.96 Å, 1 Li at 1.94–1.97 Å
   F: 1 to 2 Li at 1.91–2.08 Å, 2 to 3 Fe at 2.05–2.25 Å


# Polymorphs of LiFe5O4F8 (±3 kcal/mol)

a) F222, 210.1 Å³ per formula unit, relative energy 22.0 kcal/mol; a = 5.353 Å, b = 9.749 Å, c = 16.104 Å
   Li (0.250, 0.750, 0.250): 6 F at 1.87–2.19 Å
   Fe (0.750, 0.750, 0.411): 2 O at 1.92 Å, 4 F at 1.94–1.98 Å
   Fe (0.500, 0.500, 0.500): 4 O at 1.94 Å, 2 F at 2.17 Å
   Fe (0.000, 0.500, 0.659): 2 O at 1.90 Å, 4 F at 2.01–2.04 Å
   O (0.745, 0.553, 0.417): 3 Fe at 1.90–1.94 Å
   F (0.500, 0.723, 0.500): 3 Fe at 1.98–2.17 Å
   F (0.989, 0.708, 0.669): 1 Li at 1.87 Å, 2 Fe at 1.94–2.04 Å
   F (0.250, 0.475, 0.750): 2 Fe at 2.01 Å, 1 Li at 2.19 Å

b) Cmmm, 190.4 Å³ per formula unit, relative energy 0.0 kcal/mol; a = 6.319 Å, b = 6.703 Å, c = 8.987 Å
   Li (0.000, 0.000, 0.000): 6 F at 1.94–2.00 Å
   Fe (0.500, 0.500, 0.323): 2 O at 1.88 Å, 4 F at 1.96–2.05 Å
   Fe (0.500, 0.000, 0.500): 4 O at 1.96 Å, 2 F at 2.06 Å
   Fe (0.500, 0.000, 0.822): 2 O at 1.89 Å, 4 F at 2.01 Å
   O (0.298, 0.000, 0.334): 3 Fe at 1.88–1.96 Å
   F (0.500, 0.307, 0.500): 3 Fe at 2.05 Å
   F (0.500, 0.299, 0.835): 2 Fe at 1.96–2.01 Å, 1 Li at 2.00 Å
   F (0.307, 0.000, 0.000): 1 Li at 1.94 Å, 2 Fe at 2.01 Å


# Polymorphs of LiFeF5 (±1.1 kcal/mol)

1) P-1, 91.5 Å³ per formula unit, energy above the lowest 8.3 kcal/mol
   Li: 5 F at 1.81–2.17 Å
   Fe: 6 F at 1.70–2.18 Å
   F: 1 to 2 Fe at 1.70–2.18 Å, 0 to 2 Li at 1.81–2.17 Å
2) C2/c, 79.5 Å³ per formula unit, energy above the lowest 0.0 kcal/mol
   Li: 5 F at 1.96–2.05 Å
   Fe: 6 F at 1.74–1.99 Å
   F: 1 to 2 Fe at 1.74–1.99 Å, 1 Li at 1.96–2.05 Å
3) P2_1/c, 78.8 Å³ per formula unit, energy above the lowest 0.4 kcal/mol
   Li: 6 F at 1.99–2.23 Å
   Fe: 6 F at 1.73–2.00 Å
   F: 1 to 2 Fe at 1.73–2.00 Å, 1 to 2 Li at 1.99–2.23 Å
4) P2_1/c, 75.5 Å³ per formula unit, energy above the lowest 3.8 kcal/mol
   Li: 6 F at 1.85–2.20 Å
   Fe: 6 F at 1.73–2.23 Å
   F: 1 to 2 Fe at 1.73–2.23 Å, 1 to 2 Li at 1.85–2.20 Å
5) P2/c, 81.3 Å³ per formula unit, energy above the lowest 0.9 kcal/mol
   Li: 4 F at 1.87 Å
   Fe: 6 F at 1.76–1.96 Å
   F: 1 to 2 Fe at 1.76–1.96 Å, 0 to 1 Li at 1.87 Å
6) I4_1/a, 76.2 Å³ per formula unit, energy above the lowest 4.1 kcal/mol
   Li: 5 F at 1.96–2.12 Å
   Fe: 6 F at 1.73–2.08 Å
   F: 1 to 2 Fe at 1.73–2.08 Å, 0 to 2 Li at 1.96–2.12 Å


# Polymorphs of Li5FeOF5 (±8 kJ/mol)

1) Cc, 103.8 Å³ per formula unit, energy above the lowest 0.0 kJ/mol; a = 5.052 Å, b = 8.683 Å, c = 9.594 Å, β = 99.4 °
   Li: 1 O at 1.91–1.96 Å, 5 F at 1.94–2.22 Å
   Fe: 1 O at 1.88 Å, 5 F at 2.06–2.14 Å
   O: 1 Fe at 1.88 Å, 5 Li at 1.91–1.96 Å
   F: 5 Li at 1.94–2.22 Å, 1 Fe at 2.06–2.14 Å
2) P3_1, 103.4 Å³ per formula unit, energy above the lowest 1.5 kJ/mol; a = 5.026 Å, c = 14.175 Å
   Li: 1 O at 1.94–1.99 Å, 5 F at 1.97–2.26 Å
   Fe: 1 O at 1.87 Å, 5 F at 2.06–2.14 Å
   O: 1 Fe at 1.87 Å, 5 Li at 1.94–1.99 Å
   F: 5 Li at 1.97–2.26 Å, 1 Fe at 2.06–2.14 Å


# Crystal structures (±0.03 eV per atom)

Fe2O3F
Space group Cm (No. 8), 24 atoms in the conventional cell
Cell: a = 9.234 Å, b = 5.913 Å, c = 4.621 Å, β = 96.65 °
Fe ×2; neighbours 5 O at 1.94 Å
Fe ×2; neighbours 4 O at 1.94 Å, 2 F at 1.99–2.01 Å
Fe ×4; neighbours 4 O at 1.81–1.90 Å, 2 F at 2.07 Å
O ×2; neighbours 3 Fe at 1.90–1.94 Å
O ×4; neighbours 3 Fe at 1.83–1.95 Å
O ×4; neighbours 3 Fe at 1.84–1.94 Å
O ×2; neighbours 2 Fe at 1.81 Å
F ×2; neighbours 3 Fe at 2.01–2.07 Å
F ×2; neighbours 3 Fe at 1.99–2.07 Å
Volume 62.7 Å³ per formula unit, formation energy -9.77 eV per formula unit

Fe5O3F7
Space group C2 (No. 5), 60 atoms in the conventional cell
Cell: a = 6.535 Å, b = 6.661 Å, c = 15.457 Å, β = 90.05 °
Fe ×4; neighbours 2 O at 1.85–1.87 Å, 4 F at 2.04–2.09 Å
Fe ×4; neighbours 1 O at 1.93 Å, 5 F at 2.06–2.09 Å
Fe ×2; neighbours 2 O at 1.87 Å, 4 F at 1.97–2.16 Å
Fe ×4; neighbours 2 O at 1.85–1.87 Å, 4 F at 2.00–2.16 Å
Fe ×2; neighbours 2 O at 1.91 Å, 4 F at 1.97–2.07 Å
Fe ×4; neighbours 2 O at 1.96–1.99 Å, 4 F at 2.09–2.15 Å
O ×4; neighbours 3 Fe at 1.87–1.96 Å
O ×4; neighbours 3 Fe at 1.87–1.93 Å
O ×4; neighbours 3 Fe at 1.85–1.99 Å
F ×4; neighbours 3 Fe at 2.02–2.09 Å
F ×2; neighbours 3 Fe at 1.97–2.08 Å
F ×4; neighbours 3 Fe at 2.05–2.15 Å
F ×4; neighbours 3 Fe at 2.06–2.16 Å
F ×4; neighbours 3 Fe at 1.97–2.10 Å
F ×4; neighbours 3 Fe at 2.00–2.09 Å
F ×2; neighbours 3 Fe at 1.98–2.07 Å
F ×4; neighbours 3 Fe at 2.05–2.16 Å
Volume 168.2 Å³ per formula unit, formation energy -33.25 eV per formula unit

Fe3O5F
Space group Pm (No. 6), 18 atoms in the conventional cell
Cell: a = 6.534 Å, b = 2.847 Å, c = 10.321 Å, β = 108.35 °
Fe ×1; neighbours 4 O at 1.85–2.06 Å, 2 F at 2.01 Å
Fe ×1; neighbours 6 O at 1.87–2.06 Å
Fe ×1; neighbours 5 O at 1.87 Å, 1 F at 2.07 Å
Fe ×1; neighbours 5 O at 1.87–1.97 Å, 1 F at 2.15 Å
Fe ×1; neighbours 4 O at 1.85–2.03 Å, 2 F at 2.00 Å
Fe ×1; neighbours 6 O at 1.86–2.07 Å
O ×1; neighbours 3 Fe at 1.87–2.05 Å
O ×1; neighbours 3 Fe at 1.87–2.06 Å
O ×1; neighbours 3 Fe at 1.87–2.04 Å
O ×1; neighbours 3 Fe at 1.87–1.97 Å
O ×1; neighbours 3 Fe at 1.85–1.94 Å
O ×1; neighbours 3 Fe at 1.85–1.88 Å
O ×1; neighbours 3 Fe at 1.87–2.07 Å
O ×1; neighbours 3 Fe at 1.86–2.03 Å
O ×1; neighbours 3 Fe at 1.86–2.06 Å
O ×1; neighbours 3 Fe at 1.87–2.06 Å
F ×1; neighbours 3 Fe at 2.00–2.07 Å
F ×1; neighbours 3 Fe at 2.01–2.15 Å
Volume 91.1 Å³ per formula unit, formation energy -13.71 eV per formula unit

Fe5O2F8
Space group P1 (No. 1), 30 atoms in the conventional cell
Cell: a = 4.679 Å, b = 7.821 Å, c = 9.889 Å, α = 71.87 °, β = 88.85 °, γ = 89.18 °
Fe ×1; neighbours 2 O at 1.89–1.92 Å, 4 F at 2.00–2.09 Å
Fe ×1; neighbours 1 O at 1.91 Å, 5 F at 2.04–2.15 Å
Fe ×1; neighbours 2 O at 1.90–1.92 Å, 4 F at 1.99–2.06 Å
Fe ×1; neighbours 1 O at 1.94 Å, 5 F at 2.03–2.17 Å
Fe ×1; neighbours 1 O at 2.02 Å, 5 F at 2.03–2.14 Å
Fe ×1; neighbours 1 O at 1.81 Å, 5 F at 1.97–2.07 Å
Fe ×1; neighbours 1 O at 1.95 Å, 5 F at 2.05–2.15 Å
Fe ×1; neighbours 6 F at 1.94–2.12 Å
Fe ×1; neighbours 2 O at 1.83–1.89 Å, 4 F at 2.02–2.11 Å
Fe ×1; neighbours 1 O at 1.97 Å, 5 F at 1.98–2.18 Å
O ×1; neighbours 3 Fe at 1.83–1.97 Å
O ×1; neighbours 3 Fe at 1.81–2.02 Å
O ×1; neighbours 3 Fe at 1.89–1.94 Å
O ×1; neighbours 3 Fe at 1.90–1.95 Å
F ×1; neighbours 3 Fe at 1.97–2.11 Å
F ×1; neighbours 3 Fe at 1.99–2.10 Å
F ×1; neighbours 3 Fe at 2.02–2.12 Å
F ×1; neighbours 3 Fe at 2.01–2.15 Å
F ×1; neighbours 3 Fe at 2.04–2.09 Å
F ×1; neighbours 3 Fe at 1.94–2.11 Å
F ×1; neighbours 3 Fe at 2.05–2.13 Å
F ×1; neighbours 3 Fe at 1.98–2.14 Å
F ×1; neighbours 3 Fe at 2.09–2.12 Å
F ×1; neighbours 3 Fe at 1.98–2.15 Å
F ×1; neighbours 3 Fe at 2.02–2.17 Å
F ×1; neighbours 3 Fe at 1.99–2.12 Å
F ×1; neighbours 3 Fe at 2.04–2.10 Å
F ×1; neighbours 3 Fe at 2.02–2.18 Å
F ×1; neighbours 3 Fe at 2.00–2.13 Å
F ×1; neighbours 3 Fe at 2.07 Å
Volume 171.9 Å³ per formula unit, formation energy -34.19 eV per formula unit


# Lowest-energy products of mixtures of solids, 0 K

FeF3 + YbF3: no products of lower energy found

NiSe + HfSe2: no products of lower energy found

ReCl4 + AcCl3: no products of lower energy found


# Polymorphs of MgFe2O2F2 (±7 meV/atom)

a) Amm2, 85.1 Å³ per formula unit, energy above the lowest 32 meV/atom; a = 3.802 Å, b = 3.411 Å, c = 13.126 Å
   Mg (0.500, 0.000, 0.636): 3 F at 1.90–1.93 Å, 2 O at 2.03 Å
   Fe (0.500, 0.000, 0.895): 2 O at 1.97 Å, 2 F at 2.11 Å
   Fe (0.000, 0.500, 0.764): 4 O at 1.98–2.09 Å, 2 F at 2.37 Å
   O (0.000, 0.000, 0.857): 4 Fe at 1.97–2.09 Å
   O (0.500, 0.500, 0.721): 2 Fe at 1.98 Å, 2 Mg at 2.03 Å
   F (0.000, 0.000, 0.638): 2 Mg at 1.90 Å, 2 Fe at 2.37 Å
   F (0.500, 0.500, 0.989): 1 Mg at 1.93 Å, 2 Fe at 2.11 Å

b) P1, 79.9 Å³ per formula unit, energy above the lowest 0 meV/atom; a = 3.004 Å, b = 5.222 Å, c = 5.318 Å, α = 99.7 °, β = 90.3 °, γ = 103.5 °
   Mg (0.059, 0.458, 0.962): 3 F at 1.98–2.06 Å, 3 O at 2.05–2.08 Å
   Fe (0.816, 0.006, 0.220): 4 O at 1.98–2.26 Å, 2 F at 2.26–2.40 Å
   Fe (0.590, 0.546, 0.448): 3 O at 2.04–2.09 Å, 3 F at 2.06–2.21 Å
   O (0.172, 0.749, 0.290): 4 Fe at 1.98–2.15 Å, 1 Mg at 2.08 Å
   O (0.480, 0.267, 0.122): 3 Fe at 2.01–2.26 Å, 2 Mg at 2.05 Å
   F (0.645, 0.680, 0.836): 2 Mg at 2.05 Å, 2 Fe at 2.06–2.40 Å
   F (0.988, 0.294, 0.595): 1 Mg at 1.98 Å, 3 Fe at 2.20–2.26 Å

c) Pm, 85.7 Å³ per formula unit, energy above the lowest 82 meV/atom; a = 5.344 Å, b = 3.023 Å, c = 5.413 Å, β = 101.5 °
   Mg (0.949, 0.500, 0.467): 3 F at 1.98–2.01 Å, 3 O at 2.03–2.14 Å
   Fe (0.158, 0.000, 0.989): 3 O at 1.93 Å
   Fe (0.442, 0.500, 0.531): 3 F at 1.96–2.39 Å, 3 O at 1.99–2.14 Å
   O (0.207, 0.000, 0.646): 3 Fe at 1.93–2.14 Å, 2 Mg at 2.14 Å
   O (0.180, 0.500, 0.213): 3 Fe at 1.93–1.99 Å, 1 Mg at 2.03 Å
   F (0.777, 0.500, 0.759): 1 Fe at 1.96 Å, 1 Mg at 1.98 Å
   F (0.704, 0.000, 0.353): 2 Mg at 2.01 Å, 2 Fe at 2.39 Å

d) P2/m, 81.4 Å³ per formula unit, energy above the lowest 39 meV/atom; a = 5.371 Å, b = 2.944 Å, c = 5.679 Å, β = 115.0 °
   Mg (0.500, 0.000, 0.000): 2 F at 1.97 Å, 4 O at 2.12 Å
   Fe (0.000, 0.500, 0.000): 2 O at 2.05 Å, 4 F at 2.10 Å
   Fe (0.500, 0.000, 0.500): 4 O at 2.05 Å
   O (0.584, 0.500, 0.775): 3 Fe at 2.05 Å, 2 Mg at 2.12 Å
   F (0.099, 0.000, 0.791): 1 Mg at 1.97 Å, 2 Fe at 2.10 Å

e) P1, 89.3 Å³ per formula unit, energy above the lowest 35 meV/atom; a = 3.058 Å, b = 5.407 Å, c = 5.453 Å, α = 82.0 °, β = 88.9 °, γ = 89.7 °
   Mg (0.009, 0.524, 0.947): 3 F at 1.95–2.00 Å, 3 O at 2.00–2.29 Å
   Fe (0.980, 0.044, 0.207): 3 O at 1.86–1.96 Å
   Fe (0.507, 0.511, 0.440): 3 O at 1.97–2.19 Å, 3 F at 2.04–2.19 Å
   O (0.983, 0.696, 0.249): 3 Fe at 1.86–2.10 Å, 1 Mg at 2.00 Å
   O (0.482, 0.270, 0.150): 3 Fe at 1.95–2.19 Å, 2 Mg at 2.20–2.29 Å
   F (0.512, 0.693, 0.775): 2 Mg at 1.95 Å, 1 Fe at 2.19 Å
   F (0.028, 0.331, 0.661): 1 Mg at 2.00 Å, 2 Fe at 2.04–2.16 Å

f) Pmm2, 77.6 Å³ per formula unit, energy above the lowest 30 meV/atom; a = 3.110 Å, b = 3.871 Å, c = 6.443 Å
   Mg (0.500, 0.000, 0.604): 4 F at 1.94–2.06 Å, 2 O at 2.11 Å
   Fe (0.500, 0.000, 0.132): 4 O at 1.95–2.51 Å, 2 F at 2.29 Å
   Fe (0.000, 0.500, 0.883): 4 O at 1.97–2.08 Å, 2 F at 2.30 Å
   O (0.000, 0.000, 0.826): 4 Fe at 1.97–2.51 Å, 2 Mg at 2.11 Å
   O (0.500, 0.500, 0.097): 4 Fe at 1.95–2.08 Å
   F (0.000, 0.000, 0.393): 2 Mg at 2.06 Å, 2 Fe at 2.29 Å
   F (0.500, 0.500, 0.620): 2 Mg at 1.94 Å, 2 Fe at 2.30 Å

g) Cm, 86.5 Å³ per formula unit, energy above the lowest 183 meV/atom; a = 8.993 Å, b = 6.206 Å, c = 3.106 Å, β = 93.6 °
   Mg (0.682, 0.000, 0.960): 2 F at 1.88 Å, 2 O at 1.98 Å
   Fe (0.050, 0.000, 0.048): 2 O at 1.89 Å, 2 F at 2.14 Å
   Fe (0.435, 0.000, 0.441): 4 O at 2.01–2.20 Å, 1 F at 2.05 Å
   O (0.511, 0.799, 0.996): 3 Fe at 1.89–2.20 Å, 1 Mg at 1.98 Å
   F (0.215, 0.000, 0.582): 3 Fe at 2.05–2.16 Å
   F (0.800, 0.000, 0.480): 2 Mg at 1.88 Å